# Crystal structures (calculated, ±3 kJ/mol per atom)

Na2BrCl
Space group R-3m (No. 166), 12 atoms in the conventional cell
Cell: a = 4.060 Å, c = 19.918 Å
Na ×6 at 0.3333 0.6667 0.9209; neighbours 3 Cl at 2.82 Å, 3 Br at 2.92 Å
Br ×3 at 0.6667 0.3333 0.8333; neighbours 6 Na at 2.92 Å
Cl ×3 at 0.0000 0.0000 0.0000; neighbours 6 Na at 2.82 Å
Volume 94.8 Å³ per formula unit, formation energy −765 kJ/mol

Na5Br4Cl
Space group I4/mmm (No. 139), 20 atoms in the conventional cell
Cell: a = 4.137 Å, c = 29.201 Å
Na ×4 at 0.5000 0.5000 0.3002; neighbours 6 Br at 2.93–2.96 Å
Na ×4 at 0.5000 0.5000 0.0963; neighbours 1 Cl at 2.81 Å, 5 Br at 2.93–3.00 Å
Na ×2 at 0.0000 0.0000 0.0000; neighbours 2 Br at 2.88 Å, 4 Cl at 2.93 Å
Br ×4 at 0.5000 0.5000 0.4015; neighbours 6 Na at 2.88–2.96 Å
Br ×4 at 0.0000 0.0000 0.3011; neighbours 6 Na at 2.93–3.00 Å
Cl ×2 at 0.5000 0.5000 0.0000; neighbours 6 Na at 2.81–2.93 Å
Volume 249.9 Å³ per formula unit, formation energy −1827 kJ/mol

Na5BrCl4
Space group R-3m (No. 166), 30 atoms in the conventional cell
Cell: a = 3.992 Å, c = 48.872 Å
Na ×6 at 0.3333 0.6667 0.0653; neighbours 6 Cl at 2.80 Å
Na ×3 at 0.6667 0.3333 0.3333; neighbours 6 Cl at 2.80 Å
Na ×6 at 0.6667 0.3333 0.1305; neighbours 3 Cl at 2.81 Å, 3 Br at 2.90 Å
Br ×3 at 0.3333 0.6667 0.1667; neighbours 6 Na at 2.90 Å
Cl ×6 at 0.6667 0.3333 0.2355; neighbours 6 Na at 2.80 Å
Cl ×6 at 0.0000 0.0000 0.3008; neighbours 6 Na at 2.80 Å
Volume 224.9 Å³ per formula unit, formation energy −2002 kJ/mol

Na2BrClO6
Space group P2_1 (No. 4), 20 atoms in the conventional cell
Cell: a = 6.582 Å, b = 6.572 Å, c = 6.583 Å, β = 90.94 °
Na ×2 at 0.4234 0.5725 0.1830; neighbours 6 O at 2.37–2.51 Å, 2 Cl at 3.33 Å
Na ×2 at 0.0733 0.4248 0.6713; neighbours 6 O at 2.34–2.55 Å, 1 Cl at 3.40 Å
Br ×2 at 0.0977 0.9065 0.8457; neighbours 3 O at 1.65 Å
Cl ×2 at 0.4170 0.0868 0.3339; neighbours 3 O at 1.48 Å, 3 Na at 3.33–3.40 Å
O ×2 at 0.9022 0.0093 0.9627; neighbours 1 Br at 1.65 Å, 2 Na at 2.37–2.48 Å
O ×2 at 0.2172 0.1018 0.7458; neighbours 1 Br at 1.65 Å, 2 Na at 2.37–2.41 Å
O ×2 at 0.9953 0.7858 0.6501; neighbours 1 Br at 1.65 Å, 2 Na at 2.34–2.43 Å
O ×2 at 0.5921 0.0013 0.4502; neighbours 1 Cl at 1.48 Å, 2 Na at 2.41–2.46 Å
O ×2 at 0.3029 0.9110 0.2464; neighbours 1 Cl at 1.49 Å, 2 Na at 2.40–2.55 Å
O ×2 at 0.5025 0.2000 0.1588; neighbours 1 Cl at 1.49 Å, 2 Na at 2.46–2.51 Å
Volume 142.4 Å³ per formula unit, formation energy −706 kJ/mol